## Relaxed crystal structures (calculated, from a machine-learned potential, ±3 kJ/mol per atom)

MgNiMn5O12
Space group Cm (No. 8), 38 atoms in the conventional cell
Cell: a = 5.033 Å, b = 8.471 Å, c = 9.437 Å, β = 100.42 °
Mg ×2 at 0.9072 0.0000 0.7522; neighbours 6 O at 2.08–2.13 Å
Mn ×4 at 0.5053 0.3344 0.4872; neighbours 6 O at 1.84–1.98 Å, 1 Mn at 2.81 Å
Mn ×4 at 0.5051 0.1646 0.0080; neighbours 6 O at 1.85–1.98 Å, 1 Mn at 2.79 Å
Mn ×2 at 0.5006 0.0000 0.4797; neighbours 6 O at 1.89–2.21 Å
Ni ×2 at 0.0112 0.0000 0.0276; neighbours 6 O at 1.89–2.09 Å
O ×4 at 0.3635 0.3265 0.1119; neighbours 1 Ni at 1.89 Å, 2 Mn at 1.89 Å
O ×4 at 0.6260 0.3424 0.9059; neighbours 1 Ni at 1.92 Å, 2 Mn at 1.94–1.98 Å, 1 Mg at 2.13 Å
O ×4 at 0.2963 0.1706 0.3873; neighbours 3 Mn at 1.88 Å
O ×4 at 0.7141 0.1609 0.5957; neighbours 3 Mn at 1.93–1.98 Å, 1 Mg at 2.11 Å
O ×2 at 0.4083 0.0000 0.1167; neighbours 2 Mn at 1.85 Å, 1 Ni at 2.02 Å
O ×2 at 0.1724 0.0000 0.6064; neighbours 3 Mn at 1.90–2.21 Å, 1 Mg at 2.08 Å
O ×2 at 0.6285 0.0000 0.8959; neighbours 2 Mn at 1.92 Å, 1 Ni at 2.09 Å, 1 Mg at 2.12 Å
O ×2 at 0.8399 0.0000 0.3793; neighbours 3 Mn at 1.84–2.10 Å
Volume 197.8 Å³ per formula unit, formation energy -3351 kJ/mol

---

MgNiMn5O12
Space group P1 (No. 1), 19 atoms in the conventional cell
Cell: a = 4.917 Å, b = 4.918 Å, c = 9.469 Å, α = 84.64 °, β = 80.65 °, γ = 60.72 °
Mg ×1 at 0.7537 0.3314 0.7571; neighbours 6 O at 2.05–2.16 Å
Mn ×1 at 0.1653 0.6740 0.4927; neighbours 6 O at 1.89–1.96 Å
Mn ×1 at 0.3213 0.3476 0.0145; neighbours 6 O at 1.85–1.98 Å, 1 Mn at 2.81 Å
Mn ×1 at 0.4986 0.0073 0.4930; neighbours 6 O at 1.89–1.96 Å
Mn ×1 at 0.6525 0.6787 0.0144; neighbours 6 O at 1.85–1.98 Å, 1 Mn at 2.81 Å
Mn ×1 at 0.8384 0.3415 0.4703; neighbours 6 O at 1.87–1.96 Å
Ni ×1 at 0.9907 0.0096 0.0135; neighbours 6 O at 1.88–2.13 Å
O ×1 at 0.9611 0.6712 0.1122; neighbours 2 Mn at 1.87 Å, 1 Ni at 1.89 Å
O ×1 at 0.3921 0.6474 0.8951; neighbours 2 Mn at 1.91 Å, 1 Mg at 2.05 Å, 1 Ni at 2.13 Å
O ×1 at 0.2096 0.3432 0.3863; neighbours 3 Mn at 1.87–1.90 Å
O ×1 at 0.4858 0.3370 0.5961; neighbours 3 Mn at 1.94–1.96 Å, 1 Mg at 2.16 Å
O ×1 at 0.2955 0.0070 0.1121; neighbours 2 Mn at 1.88 Å, 1 Ni at 1.88 Å
O ×1 at 0.1150 0.0232 0.5965; neighbours 3 Mn at 1.95 Å, 1 Mg at 2.16 Å
O ×1 at 0.6889 0.0245 0.9044; neighbours 1 Ni at 1.91 Å, 2 Mn at 1.94–1.98 Å, 1 Mg at 2.06 Å
O ×1 at 0.8639 0.9984 0.3861; neighbours 3 Mn at 1.87–1.91 Å
O ×1 at 0.5190 0.6893 0.3864; neighbours 3 Mn at 1.88 Å
O ×1 at 0.8017 0.6525 0.5961; neighbours 3 Mn at 1.94–1.96 Å, 1 Mg at 2.16 Å
O ×1 at 0.0120 0.3477 0.9043; neighbours 1 Ni at 1.91 Å, 2 Mn at 1.94–1.98 Å, 1 Mg at 2.06 Å
O ×1 at 0.5974 0.3685 0.1190; neighbours 2 Mn at 1.85 Å, 1 Ni at 2.05 Å
Volume 197.1 Å³ per formula unit, formation energy -3355 kJ/mol

---

MgNi2Mn4O8
Space group C2/m (No. 12), 30 atoms in the conventional cell
Cell: a = 10.063 Å, b = 5.926 Å, c = 6.474 Å, β = 125.30 °
Mg ×2 at 0.0000 0.5000 0.5000; neighbours 6 O at 2.06–2.14 Å
Mn ×4 at 0.6574 0.0000 0.9694; neighbours 4 O at 1.93–2.12 Å
Mn ×4 at 0.2500 0.2500 0.5000; neighbours 6 O at 1.89–2.23 Å
Ni ×2 at 0.0000 0.0000 0.5000; neighbours 6 O at 1.97–2.12 Å
Ni ×2 at 0.5000 0.5000 0.0000; neighbours 6 O at 2.06–2.26 Å
O ×8 at 0.0116 0.2484 0.2742; neighbours 2 Mn at 1.96–2.12 Å, 2 Ni at 2.12–2.26 Å, 1 Mg at 2.14 Å
O ×4 at 0.2373 0.0000 0.6692; neighbours 3 Mn at 1.89–1.93 Å, 1 Ni at 1.97 Å
O ×4 at 0.7503 0.5000 0.2433; neighbours 3 Mn at 2.06–2.23 Å, 1 Ni at 2.06 Å, 1 Mg at 2.06 Å
Volume 157.5 Å³ per formula unit, formation energy -2688 kJ/mol

---

MgNi2Mn4O8
Space group C2 (No. 5), 30 atoms in the conventional cell
Cell: a = 8.636 Å, b = 8.294 Å, c = 5.997 Å, β = 130.96 °
Mg ×2 at 0.0000 0.8519 0.5000; neighbours 6 O at 1.97–2.24 Å
Mn ×2 at 0.0000 0.1736 0.5000; neighbours 4 O at 1.97–2.07 Å, 2 Ni at 2.51 Å
Mn ×2 at 0.0000 0.7789 0.0000; neighbours 6 O at 2.07–2.56 Å
Mn ×4 at 0.7317 0.5938 0.2270; neighbours 6 O at 1.92–2.47 Å
Ni ×4 at 0.0027 0.4015 0.7789; neighbours 5 O at 1.94–2.19 Å, 1 Mn at 2.51 Å
O ×4 at 0.8013 0.3688 0.3012; neighbours 3 Mn at 1.92–2.10 Å, 2 Ni at 2.06–2.19 Å
O ×4 at 0.0348 0.6357 0.7526; neighbours 3 Mn at 1.97–2.47 Å, 1 Ni at 1.98 Å, 1 Mg at 2.24 Å
O ×4 at 0.0184 0.0377 0.2482; neighbours 4 Mn at 1.97–2.56 Å, 1 Mg at 2.23 Å
O ×4 at 0.7998 0.3243 0.7978; neighbours 1 Mn at 1.92 Å, 2 Ni at 1.94–2.02 Å, 1 Mg at 1.97 Å
Volume 162.2 Å³ per formula unit, formation energy -2606 kJ/mol

---

MgNi2Mn4O8
Space group P1 (No. 1), 15 atoms in the conventional cell
Cell: a = 5.688 Å, b = 5.821 Å, c = 5.932 Å, α = 118.46 °, β = 101.96 °, γ = 104.65 °
Mg ×1 at 0.0587 0.7765 0.7881; neighbours 6 O at 2.06–2.17 Å
Mn ×1 at 0.5616 0.0308 0.0468; neighbours 6 O at 1.90–2.34 Å, 1 Mn at 2.53 Å
Mn ×1 at 0.0586 0.2785 0.2813; neighbours 6 O at 2.12–2.17 Å, 2 Mn at 2.53–2.55 Å
Mn ×1 at 0.5598 0.5190 0.5183; neighbours 6 O at 1.91–2.38 Å, 1 Mn at 2.55 Å
Mn ×1 at 0.4898 0.4849 0.9839; neighbours 6 O at 2.03–2.54 Å
Ni ×1 at 0.6087 0.0516 0.5649; neighbours 6 O at 2.02–2.36 Å
Ni ×1 at 0.0581 0.7822 0.2878; neighbours 6 O at 2.08–2.31 Å
O ×1 at 0.3216 0.7287 0.5663; neighbours 3 Mn at 2.02–2.34 Å, 2 Ni at 2.16–2.18 Å, 1 Mg at 2.17 Å
O ×1 at 0.7821 0.3011 0.9966; neighbours 3 Mn at 1.93–2.20 Å, 2 Ni at 2.08–2.31 Å
O ×1 at 0.8011 0.7911 0.4918; neighbours 2 Mn at 1.91–2.54 Å, 2 Ni at 2.02–2.08 Å, 1 Mg at 2.09 Å
O ×1 at 0.3147 0.2007 0.0674; neighbours 4 Mn at 1.90–2.23 Å, 1 Mg at 2.06 Å
O ×1 at 0.3322 0.2350 0.5538; neighbours 3 Mn at 1.95–2.15 Å, 2 Ni at 2.12–2.19 Å
O ×1 at 0.8026 0.8269 0.0063; neighbours 4 Mn at 2.01–2.38 Å, 1 Mg at 2.13 Å, 1 Ni at 2.14 Å
O ×1 at 0.8035 0.3450 0.5043; neighbours 3 Mn at 1.91–2.25 Å, 1 Ni at 2.02 Å, 1 Mg at 2.09 Å
O ×1 at 0.3221 0.7727 0.0924; neighbours 2 Mn at 1.92–2.04 Å, 2 Ni at 2.08–2.36 Å, 1 Mg at 2.11 Å
Volume 154.2 Å³ per formula unit, formation energy -2664 kJ/mol

---

MgNiMn4O8
Space group P-1 (No. 2), 14 atoms in the conventional cell
Cell: a = 5.792 Å, b = 5.831 Å, c = 5.897 Å, α = 93.56 °, β = 117.10 °, γ = 117.95 °
Mg ×1 at 0.5000 0.0000 0.5000; neighbours 6 O at 2.04–2.28 Å
Mn ×1 at 0.0000 0.5000 0.5000; neighbours 6 O at 2.10–2.27 Å
Mn ×1 at 0.0000 0.0000 0.0000; neighbours 6 O at 1.91–2.18 Å
Mn ×1 at 0.5000 0.0000 0.0000; neighbours 6 O at 1.90 Å
Mn ×1 at 0.5000 0.5000 0.0000; neighbours 6 O at 1.93–2.25 Å
Ni ×1 at 0.0000 0.5000 0.0000; neighbours 6 O at 2.00–2.06 Å
O ×2 at 0.5213 0.2454 0.7993; neighbours 2 Mn at 1.91–1.93 Å, 1 Ni at 2.06 Å, 1 Mg at 2.12 Å
O ×2 at 0.0325 0.2531 0.7836; neighbours 1 Ni at 2.00 Å, 3 Mn at 2.00–2.27 Å, 1 Mg at 2.28 Å
O ×2 at 0.0550 0.7807 0.8005; neighbours 3 Mn at 1.90–2.13 Å, 1 Ni at 2.06 Å
O ×2 at 0.4902 0.7721 0.7473; neighbours 4 Mn at 1.90–2.25 Å, 1 Mg at 2.04 Å
Volume 146.7 Å³ per formula unit, formation energy -2698 kJ/mol

---

MgNiMn3O8
Space group P-1 (No. 2), 13 atoms in the conventional cell
Cell: a = 5.638 Å, b = 5.702 Å, c = 5.744 Å, α = 118.65 °, β = 117.11 °, γ = 91.65 °
Mg ×1 at 0.0000 0.0000 0.0000; neighbours 6 O at 2.03–2.13 Å
Mn ×1 at 0.0000 0.5000 0.5000; neighbours 6 O at 1.89–1.92 Å
Mn ×1 at 0.5000 0.5000 0.0000; neighbours 6 O at 1.91–2.25 Å
Mn ×1 at 0.0000 0.0000 0.5000; neighbours 6 O at 1.89–1.92 Å
Ni ×1 at 0.0000 0.5000 0.0000; neighbours 6 O at 1.89–2.05 Å
O ×2 at 0.8004 0.2700 0.5517; neighbours 1 Ni at 1.91 Å, 2 Mn at 1.91 Å
O ×2 at 0.2226 0.7026 0.9493; neighbours 1 Ni at 1.89 Å, 2 Mn at 1.92–1.97 Å, 1 Mg at 2.13 Å
O ×2 at 0.2330 0.2320 0.9439; neighbours 2 Mn at 1.89–1.91 Å, 1 Ni at 2.05 Å, 1 Mg at 2.07 Å
O ×2 at 0.2072 0.2440 0.4748; neighbours 3 Mn at 1.89–2.25 Å, 1 Mg at 2.03 Å
Volume 136.8 Å³ per formula unit, formation energy -2354 kJ/mol

---

Mg6NiMnO8
Space group P4/mmm (No. 123), 16 atoms in the conventional cell
Cell: a = 4.218 Å, c = 8.432 Å
Mg ×1 at 0.0000 0.0000 0.0000; neighbours 6 O at 2.11 Å
Mg ×1 at 0.0000 0.0000 0.5000; neighbours 6 O at 2.11 Å
Mg ×4 at 0.5000 0.0000 0.2539; neighbours 6 O at 2.08–2.14 Å
Mn ×1 at 0.5000 0.5000 0.0000; neighbours 6 O at 2.11–2.16 Å
Ni ×1 at 0.5000 0.5000 0.5000; neighbours 6 O at 2.05–2.11 Å
O ×2 at 0.5000 0.5000 0.2566; neighbours 1 Ni at 2.05 Å, 4 Mg at 2.11 Å, 1 Mn at 2.16 Å
O ×2 at 0.0000 0.0000 0.2500; neighbours 6 Mg at 2.11 Å
O ×2 at 0.5000 0.0000 0.0000; neighbours 2 Mn at 2.11 Å, 4 Mg at 2.11–2.14 Å
O ×2 at 0.5000 0.0000 0.5000; neighbours 4 Mg at 2.08–2.11 Å, 2 Ni at 2.11 Å
Volume 150.0 Å³ per formula unit, formation energy -4242 kJ/mol
Same arrangement of atoms: Mg6CrTiO8, SrMg6FeO8, Mg6FeVO8, LiMg6GaO8


## Li4Ni3Mn3P6O24 polymorphs (±30 kJ/mol)

a) P1, 433.7 Å³ per formula unit, energy above the lowest 0.0 kJ/mol; a = 8.122 Å, b = 8.328 Å, c = 8.333 Å, α = 62.8 °, β = 64.6 °, γ = 64.6 °
   Li: 4 to 5 O at 1.93–2.46 Å
   Mn: 6 O at 1.85–2.29 Å
   Ni: 6 O at 1.98–2.17 Å
   P: 4 O at 1.50–1.58 Å
   O: 1 P at 1.50–1.58 Å, 0 to 2 Li at 1.93–2.46 Å, 0 to 1 Mn at 1.85–2.29 Å, 0 to 2 Ni at 1.98–2.17 Å

b) P1, 422.8 Å³ per formula unit, energy above the lowest 10.7 kJ/mol; a = 8.179 Å, b = 8.371 Å, c = 8.379 Å, α = 60.2 °, β = 61.7 °, γ = 88.1 °
   Li: 4 to 6 O at 1.92–2.48 Å
   Mn: 5 to 6 O at 1.81–2.59 Å
   Ni: 5 to 6 O at 1.95–2.20 Å
   P: 4 O at 1.49–1.59 Å
   O: 1 P at 1.49–1.59 Å, 0 to 2 Li at 1.92–2.48 Å, 0 to 1 Ni at 1.95–2.20 Å, 0 to 2 Mn at 1.81–2.59 Å